K2MgCdCr2H4O10 polymorphs (calculated, ±3 kcal/mol)

A) P1, 253.5 Å³ per formula unit, energy above the lowest 0.0 kcal/mol
   K: 8 O at 2.61–3.26 Å
   Mg: 4 O at 1.94–1.97 Å
   Cr: 4 O at 1.66–1.79 Å
   Cd: 6 O at 2.21–2.36 Å
   H: 1 O at 0.97–1.00 Å
   O: 0 to 2 H at 0.97–1.00 Å, 0 to 1 Mg at 1.94–1.97 Å, 0 to 1 Cd at 2.21–2.36 Å, 1 to 2 K at 2.61–3.26 Å, 0 to 1 Cr at 1.66–1.79 Å

B) P1, 252.2 Å³ per formula unit, energy above the lowest 3.0 kcal/mol
   K: 8 to 9 O at 2.65–3.50 Å
   Mg: 5 O at 1.97–2.07 Å
   Cr: 4 O at 1.64–1.78 Å
   Cd: 5 O at 2.21–2.31 Å
   H: 1 O at 0.98 Å
   O: 0 to 2 H at 0.98 Å, 0 to 1 Cd at 2.21–2.31 Å, 1 to 2 K at 2.65–3.50 Å, 0 to 1 Cr at 1.64–1.78 Å, 0 to 1 Mg at 1.97–2.07 Å


Mg6CrCd polymorphs (±5 kJ/mol)

A) Amm2, 167.5 Å³ per formula unit, energy above the lowest 0.0 kJ/mol; a = 4.968 Å, b = 6.236 Å, c = 10.814 Å
   Mg (0.500, 0.248, 0.417): 8 Mg at 3.08–3.14 Å, 2 Cr at 3.11–3.14 Å, 2 Cd at 3.11–3.13 Å
   Mg (0.000, 0.755, 0.086): 8 Mg at 3.04–3.20 Å, 2 Cr at 3.05 Å, 2 Cd at 3.08 Å
   Mg (0.000, 0.000, 0.329): 2 Cr at 3.03 Å, 10 Mg at 3.04–3.20 Å
   Mg (0.000, 0.500, 0.332): 2 Cd at 3.06 Å, 10 Mg at 3.08–3.14 Å
   Cr (0.500, 0.000, 0.168): 10 Mg at 3.03–3.14 Å, 2 Cd at 3.12 Å
   Cd (0.500, 0.500, 0.166): 10 Mg at 3.06–3.13 Å, 2 Cr at 3.12 Å

B) Amm2, 167.8 Å³ per formula unit, energy above the lowest 0.6 kJ/mol; a = 4.985 Å, b = 6.238 Å, c = 10.790 Å
   Mg (0.500, 0.253, 0.085): 2 Cd at 3.07 Å, 8 Mg at 3.08–3.16 Å, 2 Cr at 3.11–3.13 Å
   Mg (0.500, 0.500, 0.834): 10 Mg at 3.08–3.12 Å, 2 Cr at 3.12 Å
   Mg (0.000, 0.244, 0.913): 2 Cd at 3.03–3.20 Å, 2 Cr at 3.04 Å, 8 Mg at 3.04–3.20 Å
   Mg (0.000, 0.500, 0.667): 10 Mg at 3.08–3.14 Å, 2 Cd at 3.12 Å
   Cr (0.500, 0.500, 0.335): 10 Mg at 3.04–3.13 Å, 2 Cd at 3.06 Å
   Cd (0.000, 0.500, 0.169): 10 Mg at 3.03–3.20 Å, 2 Cr at 3.06 Å


CdCrO4 polymorphs (±7 meV/atom)

a) C2/m, 87.4 Å³ per formula unit, relative energy 13 meV/atom; a = 10.417 Å, b = 9.702 Å, c = 7.068 Å, β = 101.7 °
   Cr: 4 O at 1.62–1.75 Å
   Cd: 6 O at 2.22–2.31 Å
   O: 1 Cr at 1.62–1.75 Å, 1 to 3 Cd at 2.22–2.31 Å

b) Cmcm, 85.1 Å³ per formula unit, relative energy 0 meV/atom; a = 5.669 Å, b = 8.696 Å, c = 6.903 Å
   Cr: 4 O at 1.62–1.69 Å
   Cd: 6 O at 2.26–2.29 Å
   O: 1 Cr at 1.62–1.69 Å, 1 to 2 Cd at 2.26–2.29 Å


CdCu2Cr6O12 polymorphs (±14 kJ/mol)

A) Imm2, 219.7 Å³ per formula unit, energy above the lowest 1.0 kJ/mol
   Cr: 6 O at 1.93–2.02 Å
   Cd: 4 O at 2.09 Å
   Cu: 4 O at 1.96–2.01 Å
   O: 3 Cr at 1.93–2.02 Å, 0 to 1 Cd at 2.09 Å, 0 to 1 Cu at 1.96–2.01 Å
B) I-4m2, 219.7 Å³ per formula unit, energy above the lowest 0.0 kJ/mol
   Cr: 6 O at 1.93–2.02 Å
   Cd: 4 O at 2.10 Å
   Cu: 4 O at 1.96–2.01 Å
   O: 3 Cr at 1.93–2.02 Å, 0 to 1 Cd at 2.10 Å, 0 to 1 Cu at 1.96–2.01 Å